# Crystal structure (calculated, ±0.03 eV per atom)

### Sm2TmS4
Space group I-42d (No. 122), 28 atoms in the conventional cell
Cell: a = 8.316 Å, c = 8.429 Å
Sm ×8; neighbours 8 S at 2.79–3.00 Å
Tm ×4; neighbours 8 S at 2.75–2.99 Å
S ×16; neighbours 2 Tm at 2.75–2.99 Å, 4 Sm at 2.79–3.00 Å
Volume 145.7 Å³ per formula unit, formation energy -16.88 eV per formula unit
Same arrangement of atoms: BaLa2S4, CaGd2S4, CePr2S4, SrPr2Se4


# Crystal structures (±4 kJ/mol per atom)

Sm4Tm11S22
Space group C2/m (No. 12), 74 atoms in the conventional cell
Cell: a = 38.595 Å, b = 3.897 Å, c = 11.183 Å, β = 91.75 °
Sm ×4 at 0.1323 0.5000 0.1516
Sm ×4 at 0.3950 0.5000 0.4890
Tm ×4 at 0.0387 0.5000 0.2283
Tm ×4 at 0.4300 0.5000 0.1416
Tm ×4 at 0.2352 0.5000 0.1480
Tm ×4 at 0.2017 0.0000 0.4427
Tm ×2 at 0.5000 0.5000 0.5000
Tm ×4 at 0.3418 0.0000 0.1980
S ×4 at 0.4067 0.0000 0.2908
S ×4 at 0.4117 0.5000 0.7460
S ×4 at 0.4925 0.5000 0.2586
S ×4 at 0.1488 0.5000 0.4076
S ×4 at 0.0471 0.5000 0.4693
S ×4 at 0.3315 0.5000 0.3487
S ×4 at 0.2447 0.5000 0.3808
S ×4 at 0.3122 0.5000 0.8082
S ×4 at 0.0568 0.5000 0.0064
S ×4 at 0.3648 0.5000 0.0454
S ×4 at 0.2207 0.5000 0.9080
Volume 840.5 Å³ per formula unit, formation energy -8567 kJ/mol

Sm2US5
Space group Pnma (No. 62), 32 atoms in the conventional cell
Cell: a = 11.717 Å, b = 8.002 Å, c = 7.387 Å
Sm ×8 at 0.6773 0.0000 0.4767
U ×4 at 0.9915 0.7500 0.4266
S ×8 at 0.0975 0.5426 0.6644
S ×4 at 0.0011 0.2500 0.9575
S ×4 at 0.2163 0.7500 0.3035
S ×4 at 0.1865 0.2500 0.3300
Volume 173.2 Å³ per formula unit, formation energy -1706 kJ/mol

SmYS2
Space group R-3m (No. 166), 12 atoms in the conventional cell
Cell: a = 3.946 Å, c = 19.533 Å
Sm ×3 at 0.3333 0.6667 0.6667
Y ×3 at 0.6667 0.3333 0.8333
S ×6 at 0.3333 0.6667 0.9122
Volume 87.8 Å³ per formula unit, formation energy -912 kJ/mol

YbSm3S4
Space group R-3m (No. 166), 24 atoms in the conventional cell
Cell: a = 4.027 Å, c = 39.520 Å
Yb ×3 at 0.0000 0.0000 0.0000
Sm ×6 at 0.0000 0.0000 0.7499
Sm ×3 at 0.6667 0.3333 0.8333
S ×6 at 0.6667 0.3333 0.9597
S ×6 at 0.0000 0.0000 0.8751
Volume 185.0 Å³ per formula unit, formation energy -1848 kJ/mol

Yb2SmS4
Space group I-42d (No. 122), 28 atoms in the conventional cell
Cell: a = 8.315 Å, c = 8.258 Å
Yb ×8 at 0.1239 0.2500 0.6250
Sm ×4 at 0.5000 0.0000 0.7500
S ×16 at 0.6778 0.4300 0.1942
Volume 142.7 Å³ per formula unit, formation energy -1539 kJ/mol

SnS
Space group Cc (No. 9), 8 atoms in the conventional cell
Cell: a = 4.107 Å, b = 11.400 Å, c = 4.036 Å, β = 90.21 °
Sn ×4 at 0.4608 0.1249 0.2420
S ×4 at 0.0144 0.1507 0.7339
Volume 47.2 Å³ per formula unit, formation energy -99 kJ/mol

Sn3S7
Space group P-1 (No. 2), 40 atoms in the conventional cell
Cell: a = 10.933 Å, b = 11.804 Å, c = 12.512 Å, α = 114.10 °, β = 104.12 °, γ = 90.63 °
Sn ×2 at 0.2267 0.2629 0.8108
Sn ×2 at 0.2417 0.4981 0.2136
Sn ×2 at 0.2703 0.1499 0.5321
Sn ×2 at 0.2659 0.6241 0.5054
Sn ×2 at 0.2435 0.9572 0.6826
Sn ×2 at 0.2451 0.3038 0.3497
S ×2 at 0.0868 0.1119 0.6245
S ×2 at 0.4098 0.5017 0.3837
S ×2 at 0.3482 0.9627 0.5358
S ×2 at 0.1582 0.4471 0.5055
S ×2 at 0.3638 0.3341 0.7228
S ×2 at 0.1418 0.6623 0.3365
S ×2 at 0.3132 0.1181 0.8900
S ×2 at 0.1506 0.2867 0.1467
S ×2 at 0.0965 0.1196 0.3400
S ×2 at 0.3605 0.7786 0.7020
S ×2 at 0.1253 0.4327 0.9248
S ×2 at 0.2937 0.5367 0.0557
S ×2 at 0.4020 0.1896 0.4123
S ×2 at 0.0684 0.8019 0.6409
Volume 354.6 Å³ per formula unit, formation energy -254 kJ/mol

Sn3S7
Space group C2/c (No. 15), 80 atoms in the conventional cell
Cell: a = 22.273 Å, b = 12.781 Å, c = 11.854 Å, β = 109.70 °
Sn ×8 at 0.4325 0.0540 0.7705
Sn ×8 at 0.7601 0.5333 0.6856
Sn ×8 at 0.6876 0.2944 0.7313
S ×8 at 0.7939 0.6262 0.5345
S ×8 at 0.7653 0.1773 0.7082
S ×8 at 0.6454 0.9385 0.7031
S ×8 at 0.5815 0.2381 0.7003
S ×8 at 0.6724 0.4255 0.5767
S ×8 at 0.4607 0.0299 0.5928
S ×8 at 0.7801 0.9275 0.6135
Volume 397.1 Å³ per formula unit, formation energy -263 kJ/mol